Crystal structures (calculated, machine-learned potential, ±1.2 kcal/mol per atom)

### NbMoO4
Space group Cmmm (No. 65), 12 atoms in the conventional cell
Cell: a = 6.725 Å, b = 6.755 Å, c = 3.062 Å
Nb ×2 at 0.0000 0.0000 0.0000; neighbours 6 O at 1.97–2.01 Å
Mo ×2 at 0.5000 0.0000 0.5000; neighbours 6 O at 2.07 Å
O ×4 at 0.7076 0.0000 0.0000; neighbours 1 Nb at 1.97 Å, 2 Mo at 2.07 Å
O ×4 at 0.0000 0.8080 0.5000; neighbours 2 Nb at 2.01 Å, 1 Mo at 2.08 Å
Volume 69.6 Å³ per formula unit, formation energy -320 kcal/mol

---

### Nb2MoOs
Space group P4/mmm (No. 123), 4 atoms in the conventional cell
Cell: a = 4.504 Å, c = 3.178 Å
Nb ×2 at 0.5000 0.0000 0.0000; neighbours 4 Mo at 2.76 Å, 4 Os at 2.76 Å, 6 Nb at 3.18 Å
Mo ×1 at 0.5000 0.5000 0.5000; neighbours 8 Nb at 2.76 Å, 2 Mo at 3.18 Å, 4 Os at 3.18 Å
Os ×1 at 0.0000 0.0000 0.5000; neighbours 8 Nb at 2.76 Å, 2 Os at 3.18 Å, 4 Mo at 3.18 Å
Volume 64.5 Å³ per formula unit, formation energy -25 kcal/mol
Same arrangement of atoms: MoMn2Rh, Ti2FeRu, TaTc2Sn, Ti2CrCo

---

### Nb2MoOs
Space group Fm-3m (No. 225), 16 atoms in the conventional cell
Cell: a = 6.362 Å
Nb ×8 at 0.7500 0.7500 0.2500; neighbours 4 Os at 2.75 Å, 4 Mo at 2.75 Å, 6 Nb at 3.18 Å
Mo ×4 at 0.0000 0.5000 0.0000; neighbours 8 Nb at 2.75 Å, 6 Os at 3.18 Å
Os ×4 at 0.0000 0.5000 0.5000; neighbours 8 Nb at 2.75 Å, 6 Mo at 3.18 Å
Volume 64.4 Å³ per formula unit, formation energy -26 kcal/mol
Same arrangement of atoms: Hf2ReCu, Ta2TcRe, LiRhHg2, Sr2UMn

---

### Nb2MoRh
Space group Fm-3m (No. 225), 16 atoms in the conventional cell
Cell: a = 6.361 Å
Nb ×8 at 0.7500 0.2500 0.7500; neighbours 4 Rh at 2.75 Å, 4 Mo at 2.75 Å, 6 Nb at 3.18 Å
Mo ×4 at 0.0000 0.0000 0.0000; neighbours 8 Nb at 2.75 Å, 6 Rh at 3.18 Å
Rh ×4 at 0.0000 0.0000 0.5000; neighbours 8 Nb at 2.75 Å, 6 Mo at 3.18 Å
Volume 64.3 Å³ per formula unit, formation energy -21 kcal/mol
Same arrangement of atoms: MnPd2Ga, Ta2VRe, Ta2WMn, HoAg2In

---

### NbMo6S8
Space group R-3 (No. 148), 45 atoms in the conventional cell
Cell: a = 8.893 Å, c = 11.000 Å
Nb ×3 at 0.6667 0.3333 0.3333; neighbours 8 S at 2.53–2.81 Å
Mo ×18 at 0.0234 0.8411 0.3984; neighbours 5 S at 2.40–2.56 Å, 4 Mo at 2.65–2.71 Å
S ×6 at 0.0000 0.0000 0.2303; neighbours 3 Mo at 2.40 Å, 1 Nb at 2.53 Å
S ×18 at 0.9393 0.2876 0.4167; neighbours 4 Mo at 2.42–2.56 Å, 1 Nb at 2.81 Å
Volume 251.2 Å³ per formula unit, formation energy -252 kcal/mol
Same arrangement of atoms: HoMo6Se8, TmMo6Se8, NpMo6Se8, DyMo6S8

---

### NbMoS3
Space group P2_1/m (No. 11), 10 atoms in the conventional cell
Cell: a = 6.161 Å, b = 3.254 Å, c = 8.649 Å, β = 103.48 °
Nb ×2 at 0.8086 0.7500 0.0089; neighbours 6 S at 2.43–2.72 Å, 2 Nb at 2.90 Å
Mo ×2 at 0.6138 0.7500 0.6235; neighbours 6 S at 2.34–2.60 Å, 2 Mo at 2.79 Å
S ×2 at 0.4715 0.7500 0.1632; neighbours 3 Nb at 2.58–2.72 Å, 2 Mo at 2.60 Å
S ×2 at 0.0067 0.7500 0.7960; neighbours 3 Nb at 2.43 Å, 1 Mo at 2.53 Å
S ×2 at 0.2288 0.7500 0.5172; neighbours 3 Mo at 2.34–2.37 Å
Volume 84.3 Å³ per formula unit, formation energy -120 kcal/mol

* * *

Crystal structure (±3 kJ/mol per atom)

NbMoSe4
Space group P-6m2 (No. 187), 6 atoms in the conventional cell
Cell: a = 3.361 Å, c = 12.691 Å
Nb ×1 at 0.0000 0.0000 0.5000; neighbours 6 Se at 2.58 Å
Mo ×1 at 0.0000 0.0000 0.0000; neighbours 6 Se at 2.54 Å
Se ×2 at 0.6667 0.3333 0.1289; neighbours 3 Mo at 2.54 Å
Se ×2 at 0.3333 0.6667 0.3665; neighbours 3 Nb at 2.58 Å
Volume 124.1 Å³ per formula unit, formation energy -492 kJ/mol
Same arrangement of atoms: TaWSe4